# Crystal structures (computed, ±1.2 kcal/mol per atom)

### PaO2
Space group P4_2/mnm (No. 136), 6 atoms in the conventional cell
Cell: a = 5.167 Å, c = 3.656 Å
Pa ×2 at 0.5000 0.5000 0.0000; neighbours 6 O at 2.27–2.29 Å
O ×4 at 0.8109 0.8109 0.0000; neighbours 3 Pa at 2.27–2.29 Å
Volume 48.8 Å³ per formula unit, formation energy -254 kcal/mol
Same arrangement of atoms: CeO2, SmCl2, SnO2, HoCl2

---

### Yb2AgHg
Space group Fm-3m (No. 225), 16 atoms in the conventional cell
Cell: a = 7.354 Å
Yb ×8 at 0.2500 0.7500 0.7500; neighbours 4 Ag at 3.18 Å, 4 Hg at 3.18 Å, 6 Yb at 3.68 Å
Ag ×4 at 0.0000 0.5000 0.0000; neighbours 8 Yb at 3.18 Å
Hg ×4 at 0.0000 0.0000 0.0000; neighbours 8 Yb at 3.18 Å
Volume 99.4 Å³ per formula unit, formation energy -41 kcal/mol
Same arrangement of atoms: La2ZnIn, MgAc2Pb, Yb2ZnTl, Ca2ZnTl

---

### Na3GdTi2Nb2O12
Space group P1 (No. 1), 20 atoms in the conventional cell
Cell: a = 5.395 Å, b = 5.490 Å, c = 7.682 Å, α = 90.00 °, β = 89.94 °, γ = 89.92 °
Na ×1 at 0.4948 0.5161 0.2516; neighbours 9 O at 2.28–2.95 Å
Na ×1 at 0.0033 0.0026 0.2485; neighbours 10 O at 2.33–3.04 Å
Na ×1 at 0.4888 0.4604 0.7493; neighbours 9 O at 2.39–3.04 Å
Gd ×1 at 0.0069 0.9466 0.7495; neighbours 10 O at 2.32–3.20 Å
Ti ×1 at 0.5041 0.9816 0.9921; neighbours 6 O at 1.84–2.09 Å
Ti ×1 at 0.9863 0.4794 0.5024; neighbours 6 O at 1.81–2.15 Å
Nb ×1 at 0.5007 0.9888 0.4892; neighbours 6 O at 1.88–2.09 Å
Nb ×1 at 0.9897 0.4805 0.0119; neighbours 6 O at 1.84–2.17 Å
O ×1 at 0.4397 0.9818 0.2481; neighbours 1 Nb at 1.88 Å, 1 Ti at 2.00 Å, 4 Na at 2.36–3.04 Å
O ×1 at 0.0719 0.5031 0.2524; neighbours 1 Nb at 1.90 Å, 1 Ti at 1.98 Å, 3 Na at 2.28–2.77 Å
O ×1 at 0.5858 0.0334 0.7522; neighbours 1 Ti at 1.92 Å, 1 Nb at 2.09 Å, 2 Gd at 2.32–3.16 Å, 1 Na at 2.40 Å
O ×1 at 0.9298 0.5241 0.7489; neighbours 1 Ti at 1.93 Å, 1 Nb at 2.06 Å, 2 Gd at 2.36–3.20 Å, 2 Na at 2.41–3.04 Å
O ×1 at 0.8016 0.8080 0.0188; neighbours 1 Ti at 1.88 Å, 1 Nb at 2.06 Å, 2 Na at 2.33–2.92 Å, 1 Gd at 2.47 Å
O ×1 at 0.7090 0.3035 0.4648; neighbours 1 Ti at 1.81 Å, 1 Nb at 2.07 Å, 3 Na at 2.32–2.83 Å
O ×1 at 0.2023 0.2129 0.5439; neighbours 1 Ti at 1.90 Å, 1 Nb at 2.07 Å, 1 Gd at 2.40 Å, 2 Na at 2.59–2.76 Å
O ×1 at 0.2872 0.7308 0.9503; neighbours 1 Ti at 1.84 Å, 1 Nb at 2.17 Å, 2 Na at 2.40–2.83 Å, 1 Gd at 2.46 Å
O ×1 at 0.2035 0.2104 0.9562; neighbours 1 Nb at 1.92 Å, 1 Ti at 2.07 Å, 1 Gd at 2.40 Å, 2 Na at 2.60–2.74 Å
O ×1 at 0.2855 0.7296 0.5504; neighbours 1 Nb at 1.90 Å, 1 Ti at 2.15 Å, 2 Na at 2.39–2.81 Å, 1 Gd at 2.45 Å
O ×1 at 0.8042 0.8071 0.4805; neighbours 1 Nb at 1.92 Å, 1 Ti at 2.06 Å, 2 Na at 2.34–2.91 Å, 1 Gd at 2.46 Å
O ×1 at 0.7050 0.2993 0.0389; neighbours 1 Nb at 1.84 Å, 1 Ti at 2.09 Å, 3 Na at 2.32–2.80 Å
Volume 227.5 Å³ per formula unit, formation energy -1392 kcal/mol

---

### MgPO4
Space group C2/c (No. 15), 96 atoms in the conventional cell
Cell: a = 18.157 Å, b = 7.894 Å, c = 8.852 Å, β = 107.51 °
Mg ×4 at 0.5000 0.0557 0.7500; neighbours 4 O at 1.93–2.01 Å
Mg ×4 at 0.7500 0.2500 0.0000; neighbours 6 O at 2.02–2.16 Å
Mg ×8 at 0.6881 0.8938 0.9380; neighbours 6 O at 1.99–2.24 Å
P ×8 at 0.6890 0.5441 0.7375; neighbours 4 O at 1.49–1.62 Å
P ×8 at 0.5936 0.8216 0.5875; neighbours 4 O at 1.50–1.59 Å
O ×8 at 0.6085 0.6269 0.6319; neighbours 2 P at 1.59–1.62 Å
O ×8 at 0.7404 0.5462 0.6301; neighbours 1 P at 1.52 Å, 2 Mg at 1.99–2.02 Å
O ×8 at 0.6741 0.3729 0.7931; neighbours 1 P at 1.49 Å, 1 Mg at 2.16 Å
O ×8 at 0.7202 0.6710 0.8712; neighbours 1 P at 1.52 Å, 2 Mg at 2.00–2.05 Å
O ×8 at 0.5888 0.9098 0.7396; neighbours 1 P at 1.54 Å, 2 Mg at 2.01–2.11 Å
O ×8 at 0.6624 0.8894 0.5410; neighbours 1 P at 1.53 Å, 2 Mg at 2.05 Å
O ×8 at 0.5203 0.8334 0.4533; neighbours 1 P at 1.50 Å, 1 Mg at 1.93 Å
O ×8 at 0.6088 0.7170 0.0118; neighbours 1 Mg at 2.24 Å
Volume 75.6 Å³ per formula unit, formation energy -337 kcal/mol